# Lowest-energy products of mixtures of solids, 0 K (computed, from a machine-learned potential)

3 GeO2 + 4 Gd = 3 Ge + 2 Gd2O3   −20.09 ± 0.3 eV
InI3 + Pr = In + PrI3   −3.85 ± 0.1 eV
PtO2 + Au2O3: no products of lower energy found

ZrTe2 + 2 Ca = Zr + 2 CaTe   -104 ± 4 kcal/mol
YCl3 + CaCl2: no products of lower energy found
CdSe + Os: no products of lower energy found

ErI3 + MgI2: no products of lower energy found
CoBr2 + 2 CsBr ⟶ Cs2CoBr4   -38 ± 5 kJ/mol